Crystal structure (computed, ±6 kJ/mol per atom)

### UPdCu4
Space group F-43m (No. 216), 24 atoms in the conventional cell
Cell: a = 7.031 Å
U ×4 at 0.5000 0.5000 0.5000; neighbours 12 Cu at 2.92 Å, 4 Pd at 3.04 Å
Cu ×16 at 0.1238 0.3762 0.6238; neighbours 6 Cu at 2.46–2.51 Å, 3 Pd at 2.91 Å, 3 U at 2.92 Å
Pd ×4 at 0.2500 0.2500 0.2500; neighbours 12 Cu at 2.91 Å, 4 U at 3.04 Å
Volume 86.9 Å³ per formula unit, formation energy -110 kJ/mol
Same arrangement of atoms: TiNbCr4, YZrFe4, ZrTiMo4, ErNi4Au